## Crystal structures of Nd2Al (computed, from a machine-learned potential, ±7 meV/atom)

a) Pnma, 83.1 Å³ per formula unit, energy above the lowest 0 meV/atom
   Nd: 5 Al at 3.10–3.44 Å, 12 Nd at 3.44–4.99 Å
   Nd: 5 Al at 3.21–3.68 Å, 10 Nd at 3.41–4.77 Å
   Al: 10 Nd at 3.10–3.68 Å

b) Cc, 80.5 Å³ per formula unit, energy above the lowest 159 meV/atom
   Nd: 11 Nd at 3.11–4.65 Å, 4 Al at 3.12–3.53 Å
   Nd: 5 Al at 3.06–4.00 Å, 11 Nd at 3.11–4.77 Å
   Al: 9 Nd at 3.06–4.00 Å

## Crystal structures of Nd2Co7

1) R-3m, 133.2 Å³ per formula unit, energy above the lowest 0 meV/atom
   Nd: 18 Co at 2.91–3.25 Å, 2 Nd at 3.53–3.77 Å
   Nd: 12 Co at 2.92–3.15 Å, 4 Nd at 3.19–3.53 Å
   Co: 6 Co at 2.57 Å, 6 Nd at 2.98 Å
   Co: 9 Co at 2.44–2.91 Å, 3 Nd at 2.91 Å
   Co: 9 Co at 2.44–2.91 Å, 3 Nd at 2.91 Å
   Co: 8 Co at 2.45–2.52 Å, 4 Nd at 3.14 Å
   Co: 7 Co at 2.44–2.57 Å, 5 Nd at 2.92–3.25 Å

2) P6_3/mmc, 133.2 Å³ per formula unit, energy above the lowest 0 meV/atom
   Nd: 12 Co at 2.92–3.15 Å, 4 Nd at 3.19–3.53 Å
   Nd: 18 Co at 2.91–3.25 Å, 2 Nd at 3.53–3.77 Å
   Co: 6 Co at 2.57 Å, 6 Nd at 2.98 Å
   Co: 8 Co at 2.45–2.52 Å, 4 Nd at 3.14 Å
   Co: 7 Co at 2.44–2.57 Å, 5 Nd at 2.92–3.25 Å
   Co: 9 Co at 2.44–2.91 Å, 3 Nd at 2.91 Å
   Co: 9 Co at 2.44–2.91 Å, 3 Nd at 2.91 Å

## Crystal structures of Nd2Cu2Cd (±0.8 kcal/mol)

a) P4/mbm, 111.4 Å³ per formula unit, relative energy 0.8 kcal/mol; a = 7.630 Å, c = 3.827 Å
   Nd (0.177, 0.677, 0.000): 6 Cu at 2.92–2.99 Å, 4 Cd at 3.40 Å, 7 Nd at 3.82–3.97 Å
   Cd (0.500, 0.500, 0.500): 4 Cu at 3.05 Å, 8 Nd at 3.40 Å
   Cu (0.382, 0.882, 0.500): 1 Cu at 2.55 Å, 6 Nd at 2.92–2.99 Å, 2 Cd at 3.05 Å

b) Cmmm, 111.9 Å³ per formula unit, relative energy 0.0 kcal/mol; a = 4.220 Å, b = 14.299 Å, c = 3.708 Å
   Nd (0.500, 0.130, 0.000): 6 Cu at 2.99–3.04 Å, 4 Cd at 3.37 Å, 7 Nd at 3.71–4.22 Å
   Cd (0.500, 0.500, 0.500): 2 Cu at 2.87 Å, 8 Nd at 3.37 Å
   Cu (0.500, 0.299, 0.500): 2 Cu at 2.53 Å, 1 Cd at 2.87 Å, 6 Nd at 2.99–3.04 Å

## Crystal structures of Nd2Ni7 (±7 meV/atom)

A) R-3m, 130.0 Å³ per formula unit, relative energy 0 meV/atom
   Nd: 18 Ni at 2.87–3.27 Å, 8 Nd at 3.51–4.97 Å
   Nd: 12 Ni at 2.84–3.17 Å, 10 Nd at 3.21–4.97 Å
   Ni: 6 Ni at 2.54 Å, 6 Nd at 2.96 Å
   Ni: 9 Ni at 2.44–2.87 Å, 3 Nd at 2.87 Å
   Ni: 9 Ni at 2.45–2.87 Å, 3 Nd at 2.87 Å
   Ni: 8 Ni at 2.45–2.49 Å, 4 Nd at 3.10 Å
   Ni: 7 Ni at 2.44–2.54 Å, 5 Nd at 2.84–3.27 Å

B) P6_3/mmc, 130.0 Å³ per formula unit, relative energy 0 meV/atom
   Nd: 12 Ni at 2.84–3.17 Å, 10 Nd at 3.21–4.97 Å
   Nd: 18 Ni at 2.87–3.27 Å, 8 Nd at 3.51–4.97 Å
   Ni: 6 Ni at 2.55 Å, 6 Nd at 2.96 Å
   Ni: 8 Ni at 2.45–2.49 Å, 4 Nd at 3.10 Å
   Ni: 7 Ni at 2.44–2.55 Å, 5 Nd at 2.84–3.27 Å
   Ni: 9 Ni at 2.45–2.87 Å, 3 Nd at 2.87 Å
   Ni: 9 Ni at 2.44–2.87 Å, 3 Nd at 2.87 Å

## Crystal structures of Nd2O3 (±3 kJ/mol)

1) Ia-3, 83.4 Å³ per formula unit, relative energy 0.0 kJ/mol; a = 11.011 Å
   Nd (0.250, 0.221, 0.500): 6 O at 2.33–2.42 Å
   Nd (0.000, 0.000, 0.500): 6 O at 2.37 Å
   O (0.399, 0.360, 0.871): 4 Nd at 2.33–2.42 Å

2) C2/m, 76.1 Å³ per formula unit, relative energy 4.3 kJ/mol; a = 14.186 Å, b = 3.667 Å, c = 8.903 Å, β = 99.9 °
   Nd (0.635, 0.000, 0.491): 7 O at 2.31–2.72 Å
   Nd (0.811, 0.500, 0.862): 7 O at 2.31–2.76 Å
   Nd (0.966, 0.000, 0.188): 7 O at 2.27–3.09 Å
   O (0.974, 0.500, 0.344): 4 Nd at 2.29–2.43 Å
   O (0.701, 0.500, 0.629): 5 Nd at 2.31–3.09 Å
   O (0.629, 0.500, 0.288): 5 Nd at 2.33–2.57 Å
   O (0.500, 0.000, 0.000): 6 Nd at 2.59–2.76 Å
   O (0.825, 0.000, 0.025): 4 Nd at 2.27–2.33 Å

3) Amm2, 96.7 Å³ per formula unit, relative energy 70.8 kJ/mol; a = 3.764 Å, b = 4.346 Å, c = 11.814 Å
   Nd (0.000, 0.500, 0.636): 5 O at 2.23–2.31 Å
   Nd (0.500, 0.000, 0.444): 6 O at 2.35–2.43 Å
   O (0.000, 0.000, 0.325): 3 Nd at 2.23–2.35 Å
   O (0.500, 0.500, 0.523): 4 Nd at 2.31–2.37 Å
   O (0.000, 0.000, 0.573): 4 Nd at 2.30–2.43 Å

4) P6/mmm, 103.8 Å³ per formula unit, relative energy 139.8 kJ/mol; a = 6.142 Å, c = 3.178 Å
   Nd (0.333, 0.667, 0.500): 6 O at 2.38 Å
   O (0.500, 0.500, 0.000): 4 Nd at 2.38 Å

5) Immm, 88.9 Å³ per formula unit, relative energy 58.8 kJ/mol; a = 3.562 Å, b = 4.341 Å, c = 11.493 Å
   Nd (0.000, 0.500, 0.648): 6 O at 2.32–2.46 Å
   O (0.000, 0.000, 0.000): 4 Nd at 2.46 Å
   O (0.500, 0.500, 0.781): 4 Nd at 2.32–2.35 Å

6) P-3m1, 74.5 Å³ per formula unit, relative energy 1.8 kJ/mol; a = 3.806 Å, c = 5.937 Å
   Nd (0.667, 0.333, 0.254): 7 O at 2.29–2.64 Å
   O (0.667, 0.333, 0.853): 4 Nd at 2.29–2.38 Å
   O (0.000, 0.000, 0.500): 6 Nd at 2.64 Å

## Crystal structures of Nd2Rh2CuSi3 (±1.2 kcal/mol)

a) Amm2, 141.7 Å³ per formula unit, relative energy 0.0 kcal/mol
   Nd: 2 Cu at 3.11 Å, 9 Si at 3.12–3.77 Å, 4 Rh at 3.22 Å, 6 Nd at 4.08 Å
   Nd: 7 Si at 3.11–3.75 Å, 4 Cu at 3.12 Å, 4 Rh at 3.22 Å, 6 Nd at 4.08 Å
   Cu: 3 Si at 2.34–2.40 Å, 6 Nd at 3.11 Å
   Si: 2 Cu at 2.34 Å, 1 Si at 2.43 Å, 6 Nd at 3.11 Å
   Si: 4 Rh at 2.40 Å, 1 Cu at 2.40 Å, 5 Nd at 3.13–3.77 Å
   Si: 4 Rh at 2.40 Å, 1 Si at 2.43 Å, 5 Nd at 3.14–3.75 Å
   Rh: 4 Si at 2.40 Å, 4 Rh at 2.88 Å, 4 Nd at 3.22 Å
   Rh: 4 Si at 2.40 Å, 4 Rh at 2.88 Å, 4 Nd at 3.22 Å

b) Amm2, 143.3 Å³ per formula unit, relative energy 40.2 kcal/mol
   Nd: 4 Rh at 3.12–3.15 Å, 10 Si at 3.13–3.18 Å, 1 Cu at 3.85 Å, 6 Nd at 4.08–4.16 Å
   Nd: 4 Cu at 3.08 Å, 7 Si at 3.17–3.57 Å, 4 Rh at 3.22–3.25 Å, 6 Nd at 4.08–4.16 Å
   Cu: 1 Si at 2.25 Å, 4 Rh at 2.53–2.56 Å, 5 Nd at 3.08–3.85 Å
   Si: 4 Rh at 2.30–2.34 Å, 1 Si at 2.43 Å, 5 Nd at 3.18–3.57 Å
   Si: 1 Cu at 2.25 Å, 2 Si at 2.37 Å, 6 Nd at 3.14–3.17 Å
   Si: 3 Si at 2.37–2.43 Å, 6 Nd at 3.13–3.21 Å
   Rh: 2 Si at 2.30 Å, 2 Cu at 2.56 Å, 4 Rh at 2.91 Å, 4 Nd at 3.15–3.22 Å
   Rh: 2 Si at 2.34 Å, 2 Cu at 2.53 Å, 4 Rh at 2.91 Å, 4 Nd at 3.12–3.25 Å